## Mixtures of solids and their lowest-energy products at 0 K (computed)

Pr2O3 + Zr: no products of lower energy found

BaI2 + NaI: no products of lower energy found

MgS + Ag: no products of lower energy found

9 Co2S3 + 18 P2S5 ⟶ 8 CoS2 + 13 P2S7 + 10 CoPS
Formation energies (kcal/mol): Co2S3 -59.66; P2S5 -32.34; CoS2 -34.47; P2S7 -36.45; CoPS -45.14.
ΔE = 8×(-34.47) + 13×(-36.45) + 10×(-45.14) − 9×(-59.66) − 18×(-32.34) ≈ -82 ± 20 kcal/mol

Hg2F2 + TlF: no products of lower energy found

Li2Se + ZnSe: no products of lower energy found


## Relaxed crystal structures (±0.05 eV per atom)

### PrP
Space group Fm-3m (No. 225), 8 atoms in the conventional cell
Cell: a = 5.870 Å
Pr ×4; neighbours 6 P at 2.94 Å, 12 Pr at 4.15 Å
P ×4; neighbours 6 Pr at 2.94 Å
Volume 50.6 Å³ per formula unit, formation energy -3.48 eV per formula unit

### Tb5Ge3
Space group P6_3/mcm (No. 193), 16 atoms in the conventional cell
Cell: a = 8.495 Å, c = 6.357 Å
Tb ×4; neighbours 6 Ge at 3.06 Å, 8 Tb at 3.18–3.63 Å
Tb ×6; neighbours 5 Ge at 2.92–3.42 Å, 10 Tb at 3.62–3.80 Å
Ge ×6; neighbours 9 Tb at 2.92–3.42 Å
Volume 198.6 Å³ per formula unit, formation energy -7.09 eV per formula unit

### Ba4Nd3F17
Space group P1 (No. 1), 48 atoms in the conventional cell
Cell: a = 9.408 Å, b = 9.413 Å, c = 9.459 Å, α = 73.11 °, β = 72.72 °, γ = 72.91 °
Ba ×1; neighbours 11 F at 2.62–3.26 Å
Ba ×1; neighbours 10 F at 2.60–2.91 Å
Ba ×1; neighbours 11 F at 2.60–3.34 Å
Ba ×1; neighbours 11 F at 2.62–3.38 Å
Ba ×1; neighbours 11 F at 2.61–3.13 Å
Ba ×1; neighbours 11 F at 2.63–3.18 Å
Ba ×1; neighbours 10 F at 2.61–2.99 Å
Ba ×1; neighbours 11 F at 2.60–3.12 Å
Nd ×1; neighbours 8 F at 2.32–2.39 Å
Nd ×1; neighbours 9 F at 2.33–2.66 Å
Nd ×1; neighbours 8 F at 2.32–2.41 Å
Nd ×1; neighbours 9 F at 2.33–2.60 Å
Nd ×1; neighbours 8 F at 2.32–2.39 Å
Nd ×1; neighbours 9 F at 2.34–2.52 Å
F ×1; neighbours 6 Ba at 2.82–3.07 Å
F ×1; neighbours 1 Nd at 2.42 Å, 3 Ba at 2.63–2.71 Å
F ×1; neighbours 4 Ba at 2.60–2.63 Å
F ×1; neighbours 2 Nd at 2.39–2.44 Å, 2 Ba at 2.65–2.71 Å
F ×1; neighbours 1 Nd at 2.36 Å, 3 Ba at 2.66–2.75 Å
F ×1; neighbours 1 Nd at 2.33 Å, 3 Ba at 2.65–2.70 Å
F ×1; neighbours 1 Nd at 2.36 Å, 3 Ba at 2.65–2.71 Å
F ×1; neighbours 2 Nd at 2.38–2.49 Å, 2 Ba at 2.66–2.72 Å
F ×1; neighbours 1 Nd at 2.36 Å, 3 Ba at 2.69–2.74 Å
F ×1; neighbours 2 Nd at 2.34–2.36 Å, 2 Ba at 2.89–3.26 Å
F ×1; neighbours 2 Nd at 2.32–2.34 Å, 2 Ba at 3.14–3.34 Å
F ×1; neighbours 2 Nd at 2.34–2.37 Å, 2 Ba at 2.91–3.31 Å
F ×1; neighbours 2 Nd at 2.37–2.46 Å, 2 Ba at 2.65–2.74 Å
F ×1; neighbours 2 Nd at 2.32–2.34 Å, 2 Ba at 3.12–3.38 Å
F ×1; neighbours 1 Nd at 2.32 Å, 3 Ba at 2.64–2.74 Å
F ×1; neighbours 2 Nd at 2.36–2.37 Å, 2 Ba at 2.87–3.13 Å
F ×1; neighbours 2 Nd at 2.33 Å, 2 Ba at 3.05–3.26 Å
F ×1; neighbours 2 Nd at 2.33–2.34 Å, 2 Ba at 2.98–3.34 Å
F ×1; neighbours 3 Nd at 2.52–2.66 Å
F ×1; neighbours 2 Nd at 2.34–2.37 Å, 2 Ba at 2.92–3.34 Å
F ×1; neighbours 1 Nd at 2.35 Å, 3 Ba at 2.63–2.68 Å
F ×1; neighbours 2 Nd at 2.33–2.37 Å, 2 Ba at 2.99–3.11 Å
F ×1; neighbours 2 Nd at 2.41–2.47 Å, 2 Ba at 2.66–2.73 Å
F ×1; neighbours 2 Nd at 2.34 Å, 2 Ba at 2.94–3.18 Å
F ×1; neighbours 2 Nd at 2.34–2.36 Å, 2 Ba at 3.01–3.06 Å
F ×1; neighbours 2 Nd at 2.35–2.38 Å, 2 Ba at 2.99–3.12 Å
F ×1; neighbours 1 Nd at 2.42 Å, 3 Ba at 2.66–2.72 Å
F ×1; neighbours 2 Nd at 2.39–2.43 Å, 2 Ba at 2.64–2.74 Å
F ×1; neighbours 1 Nd at 2.32 Å, 3 Ba at 2.63–2.70 Å
F ×1; neighbours 1 Nd at 2.35 Å, 3 Ba at 2.62–2.67 Å
F ×1; neighbours 1 Nd at 2.42 Å, 3 Ba at 2.63–2.74 Å
F ×1; neighbours 2 Nd at 2.37–2.51 Å, 2 Ba at 2.65–2.74 Å
F ×1; neighbours 4 Ba at 2.60–2.63 Å
F ×1; neighbours 1 Nd at 2.37 Å, 3 Ba at 2.69–2.77 Å
Volume 372.7 Å³ per formula unit, formation energy -103.83 eV per formula unit


## Relaxed crystal structure (±1.2 kcal/mol per atom)

### Pr2Pd2Cd
Space group P4/mbm (No. 127), 10 atoms in the conventional cell
Cell: a = 7.745 Å, c = 3.857 Å
Pr ×4 at 0.1740 0.6740 0.5000; neighbours 6 Pd at 2.90–3.05 Å, 4 Cd at 3.45 Å, 7 Pr at 3.81–4.05 Å
Cd ×2 at 0.5000 0.5000 0.0000; neighbours 4 Pd at 3.04 Å, 8 Pr at 3.45 Å
Pd ×4 at 0.1285 0.3715 0.0000; neighbours 1 Pd at 2.81 Å, 6 Pr at 2.90–3.05 Å, 2 Cd at 3.04 Å
Volume 115.7 Å³ per formula unit, formation energy -90 kcal/mol
Same arrangement of atoms: Nd2Au2In, MgCe2Cu2, MgPr2Cu2, U2Ni2Sn


## Crystal structures of PrPdGe (±0.5 kcal/mol)

1) Pnma, 61.1 Å³ per formula unit, relative energy 0.0 kcal/mol
   Pr: 6 Pd at 2.98–3.26 Å, 6 Ge at 3.05–3.29 Å, 8 Pr at 3.61–4.96 Å
   Ge: 3 to 4 Pd at 2.57–2.92 Å, 6 Pr at 3.05–3.29 Å, 0 to 1 Ge at 2.74 Å
   Pd: 3 to 4 Ge at 2.57–2.92 Å, 6 Pr at 2.98–3.26 Å, 0 to 1 Pd at 3.10 Å
2) C2/m, 61.6 Å³ per formula unit, relative energy 7.1 kcal/mol
   Pr: 6 Pd at 3.04–3.26 Å, 6 Ge at 3.12–3.31 Å, 8 Pr at 3.52–5.03 Å
   Ge: 3 Pd at 2.54–2.84 Å, 1 Ge at 2.55 Å, 6 Pr at 3.12–3.31 Å
   Pd: 3 Ge at 2.54–2.84 Å, 1 Pd at 2.88 Å, 6 Pr at 3.04–3.26 Å